## Relaxed crystal structures (computed, ±0.05 eV/atom)

### ErRh2Pb
Space group Fm-3m (No. 225), 16 atoms in the conventional cell
Cell: a = 6.585 Å
Er ×4 at 0.0000 0.5000 0.0000; neighbours 8 Rh at 2.85 Å, 6 Pb at 3.29 Å, 12 Er at 4.66 Å
Rh ×8 at 0.2500 0.7500 0.7500; neighbours 4 Pb at 2.85 Å, 4 Er at 2.85 Å, 6 Rh at 3.29 Å
Pb ×4 at 0.5000 0.5000 0.0000; neighbours 8 Rh at 2.85 Å, 6 Er at 3.29 Å
Volume 71.4 Å³ per formula unit, formation energy -0.673 eV/atom

### Ca2Sb
Space group I4/mmm (No. 139), 12 atoms in the conventional cell
Cell: a = 4.744 Å, c = 16.583 Å
Ca ×4 at 0.0000 0.0000 0.6751; neighbours 5 Sb at 3.14–3.42 Å, 8 Ca at 3.75–4.17 Å
Ca ×4 at 0.0000 0.5000 0.0000; neighbours 4 Sb at 3.27 Å, 8 Ca at 3.35–3.75 Å
Sb ×4 at 0.0000 0.0000 0.8646; neighbours 9 Ca at 3.14–3.42 Å
Volume 93.3 Å³ per formula unit, formation energy -0.996 eV/atom